Polymorphs of Sr8MgZn4W4O24 (calculated, ±30 kJ/mol)

1) P1, 517.4 Å³ per formula unit, energy above the lowest 37.6 kJ/mol
   Sr: 9 to 11 O at 2.36–3.36 Å
   Mg: 5 O at 1.94–2.41 Å
   Zn: 4 to 6 O at 1.88–2.23 Å
   W: 6 O at 1.89–2.13 Å
   O: 0 to 2 Zn at 1.88–2.23 Å, 1 W at 1.89–2.13 Å, 2 to 4 Sr at 2.36–3.36 Å, 0 to 1 Mg at 1.94–2.41 Å
2) P1, 517.3 Å³ per formula unit, energy above the lowest 0.0 kJ/mol
   Sr: 9 to 12 O at 2.43–3.31 Å
   Mg: 5 O at 1.90–2.12 Å
   Zn: 5 O at 1.97–2.15 Å
   W: 6 O at 1.88–2.05 Å
   O: 1 W at 1.88–2.05 Å, 2 to 4 Sr at 2.43–3.31 Å, 0 to 1 Mg at 1.90–2.12 Å, 0 to 1 Zn at 1.97–2.15 Å

* * *

Polymorphs of Sr8V6O19 (±7 meV/atom)

1) C2, 416.4 Å³ per formula unit, energy above the lowest 0 meV/atom; a = 5.471 Å, b = 27.828 Å, c = 5.470 Å, β = 90.2 °
   Sr: 9 to 12 O at 2.44–2.84 Å
   V: 5 to 6 O at 1.69–2.10 Å
   O: 1 to 2 V at 1.69–2.10 Å, 4 to 5 Sr at 2.44–2.84 Å

2) P1, 542.8 Å³ per formula unit, energy above the lowest 194 meV/atom; a = 5.852 Å, b = 8.474 Å, c = 11.557 Å, α = 80.6 °, β = 88.1 °, γ = 73.8 °
   Sr: 6 to 8 O at 2.37–3.35 Å
   V: 4 to 5 O at 1.67–2.01 Å, 0 to 2 V at 2.44–2.82 Å
   O: 1 to 2 V at 1.67–2.01 Å, 2 to 4 Sr at 2.37–3.35 Å

* * *

Polymorphs of SrAc3 (±0.6 kcal/mol)

A) I4/mmm, 181.9 Å³ per formula unit, relative energy 0.0 kcal/mol; a = 5.675 Å, c = 11.294 Å
   Sr (0.000, 0.000, 0.000): 12 Ac at 4.00 Å
   Ac (0.000, 0.000, 0.500): 8 Ac at 4.00 Å, 4 Sr at 4.01 Å
   Ac (0.000, 0.500, 0.250): 8 Ac at 4.00 Å, 4 Sr at 4.00 Å
B) P6_3/mmc, 182.9 Å³ per formula unit, relative energy 0.3 kcal/mol; a = 8.079 Å, c = 6.472 Å
   Sr (0.667, 0.333, 0.250): 12 Ac at 4.01–4.04 Å
   Ac (0.329, 0.164, 0.750): 8 Ac at 3.97–4.09 Å, 4 Sr at 4.01–4.04 Å